Crystal structures of BrO (calculated, ±7 meV/atom)

1) P1, 36.6 Å³ per formula unit, relative energy 0 meV/atom
   Br: 1 O at 1.71 Å
   O: 1 Br at 1.71 Å

2) Cm, 36.7 Å³ per formula unit, relative energy 0 meV/atom
   Br: 1 O at 1.71 Å
   O: 1 Br at 1.71 Å

---

Crystal structures of C10H22O3 (±5 kcal/mol)

a) Fdd2, 269.2 Å³ per formula unit, relative energy 0.0 kcal/mol; a = 18.007 Å, b = 22.161 Å, c = 10.792 Å
b) P1, 307.8 Å³ per formula unit, relative energy 154.9 kcal/mol; a = 10.543 Å, b = 10.547 Å, c = 13.164 Å, α = 105.0 °, β = 105.0 °, γ = 109.6 °
   H: 0 to 1 C at 1.08–1.10 Å, 0 to 1 O at 0.97 Å, 0 to 1 H at 0.74 Å
   C: 0 to 1 O at 1.21–1.46 Å, 0 to 3 C at 1.33–1.53 Å, 0 to 3 H at 1.08–1.10 Å
   O: 0 to 1 H at 0.97 Å, 1 C at 1.21–1.46 Å

---

Crystal structures of C18BrF13 (±20 kJ/mol)

a) Pnma, 415.9 Å³ per formula unit, relative energy 0.0 kJ/mol
   C: 2 to 3 C at 1.38–1.48 Å, 0 to 1 F at 1.32 Å, 0 to 1 Br at 1.88 Å
   Br: 1 C at 1.88 Å
   F: 1 C at 1.32 Å

b) P-1, 410.4 Å³ per formula unit, relative energy 1.3 kJ/mol
   C: 0 to 1 F at 1.32 Å, 2 to 3 C at 1.38–1.48 Å, 0 to 1 Br at 1.88 Å
   Br: 1 C at 1.88 Å
   F: 1 C at 1.32 Å

---

Crystal structures of C19H57Si10 (±7 meV/atom)

1) P-1, 854.5 Å³ per formula unit, energy above the lowest 4 meV/atom
   Si: 0 to 3 C at 1.87–1.90 Å, 1 to 4 Si at 2.33–2.39 Å
   H: 1 C at 1.09 Å
   C: 3 H at 1.09 Å, 1 Si at 1.87–1.90 Å
2) C2, 871.3 Å³ per formula unit, energy above the lowest 0 meV/atom
   Si: 0 to 3 C at 1.87–1.89 Å, 1 to 4 Si at 2.34–2.38 Å
   H: 1 C at 1.09 Å
   C: 3 H at 1.09 Å, 1 Si at 1.87–1.89 Å

---

Crystal structures of C2H (±0.5 kcal/mol)

a) C2/m, 25.2 Å³ per formula unit, relative energy 3.8 kcal/mol
   H: 1 C at 1.08 Å
   C: 2 to 3 C at 1.40–1.45 Å, 0 to 1 H at 1.08 Å
b) P2_1/c, 28.2 Å³ per formula unit, relative energy 0.0 kcal/mol
   H: 1 C at 1.08 Å
   C: 2 to 3 C at 1.37–1.42 Å, 0 to 1 H at 1.08 Å

---

Crystal structures of C2H10B2ClNO3 (±12 kJ/mol)

1) P-1, 179.9 Å³ per formula unit, energy above the lowest 0.0 kJ/mol; a = 5.374 Å, b = 8.468 Å, c = 9.022 Å, α = 117.2 °, β = 96.6 °, γ = 93.2 °
   B: 2 O at 1.36–1.38 Å, 1 B at 1.73 Å
   H: 0 to 1 C at 1.08 Å, 0 to 1 O at 0.98 Å, 0 to 1 N at 1.03 Å
   C: 3 H at 1.08 Å, 1 N at 1.48 Å
   N: 2 H at 1.03 Å, 2 C at 1.48 Å
   O: 1 to 2 B at 1.36–1.38 Å, 0 to 1 H at 0.98 Å
2) P-1, 180.5 Å³ per formula unit, energy above the lowest 1.1 kJ/mol; a = 5.847 Å, b = 8.094 Å, c = 8.294 Å, α = 110.3 °, β = 99.1 °, γ = 93.0 °
   B: 2 O at 1.35–1.39 Å, 1 B at 1.72 Å
   H: 0 to 1 N at 1.03 Å, 0 to 1 C at 1.08 Å, 0 to 1 O at 0.98 Å
   C: 3 H at 1.08 Å, 1 N at 1.48 Å
   N: 2 H at 1.03 Å, 2 C at 1.48 Å
   O: 1 to 2 B at 1.35–1.39 Å, 0 to 1 H at 0.98 Å